## Crystal structures (computed, from a machine-learned potential, ±5 kJ/mol per atom)

### Gd3Co29B10Si4
Space group P4/nmm (No. 129), 92 atoms in the conventional cell
Cell: a = 11.124 Å, c = 7.805 Å
Gd ×4; neighbours 16 Co at 2.88–3.30 Å, 4 Si at 3.19 Å, 4 B at 3.46 Å
Gd ×2; neighbours 16 Co at 2.94–3.27 Å, 4 Si at 3.24 Å, 4 B at 3.29 Å
Co ×8; neighbours 4 B at 2.05–2.10 Å, 9 Co at 2.45–2.53 Å, 1 Gd at 3.22 Å
Co ×8; neighbours 1 B at 1.90 Å, 3 Si at 2.37–2.41 Å, 6 Co at 2.46–2.61 Å, 3 Gd at 3.27–3.30 Å
Co ×16; neighbours 3 B at 2.04–2.11 Å, 1 Si at 2.32 Å, 7 Co at 2.48–2.65 Å, 2 Gd at 2.92–2.94 Å
Co ×8; neighbours 2 B at 2.13 Å, 9 Co at 2.48–2.65 Å, 2 Si at 2.67 Å, 1 Gd at 2.88 Å
Co ×8; neighbours 3 B at 2.06–2.11 Å, 1 Si at 2.34 Å, 7 Co at 2.53–2.59 Å, 2 Gd at 2.95 Å
Co ×8; neighbours 3 B at 2.08–2.12 Å, 9 Co at 2.50–2.57 Å, 1 Si at 2.55 Å, 1 Gd at 3.03 Å
Co ×2; neighbours 12 Co at 2.48–2.54 Å
Si ×8; neighbours 9 Co at 2.32–2.67 Å, 3 Gd at 3.19–3.24 Å
B ×8; neighbours 8 Co at 2.05–2.13 Å
B ×2; neighbours 1 B at 1.98 Å, 8 Co at 2.11–2.14 Å
B ×8; neighbours 7 Co at 1.90–2.09 Å, 3 Gd at 3.29–3.46 Å
B ×2; neighbours 1 B at 1.98 Å, 8 Co at 2.06–2.10 Å
Volume 482.9 Å³ per formula unit, formation energy -1658 kJ/mol
Same arrangement of atoms: La3Co29B10Si4, Pr3Co29B10Si4, Sm3Co29B10Si4, Tb3Co29B10Si4

---

### GdYCo4B4
Space group P4/mmm (No. 123), 10 atoms in the conventional cell
Cell: a = 3.557 Å, c = 9.401 Å
Gd ×1; neighbours 10 B at 2.90–3.32 Å, 8 Co at 2.97 Å, 4 Gd at 3.56 Å
Y ×1; neighbours 10 B at 2.87–3.25 Å, 8 Co at 2.93 Å, 4 Y at 3.56 Å
Co ×4; neighbours 4 B at 2.01 Å, 4 Co at 2.52 Å, 2 Y at 2.93 Å, 2 Gd at 2.97 Å
B ×2; neighbours 4 Co at 2.01 Å, 4 Gd at 2.90 Å, 1 Y at 3.25 Å
B ×2; neighbours 4 Co at 2.01 Å, 4 Y at 2.87 Å, 1 Gd at 3.32 Å
Volume 119.0 Å³ per formula unit, formation energy -502 kJ/mol

---

### Co21B6Ge2
Space group Fm-3m (No. 225), 116 atoms in the conventional cell
Cell: a = 10.416 Å
Co ×4; neighbours 12 Co at 2.48 Å
Co ×32; neighbours 3 B at 2.06 Å, 1 Ge at 2.35 Å, 9 Co at 2.49–2.59 Å
Co ×48; neighbours 2 B at 2.09 Å, 10 Co at 2.41–2.59 Å, 2 Ge at 2.87 Å
Ge ×8; neighbours 16 Co at 2.35–2.87 Å
B ×24; neighbours 8 Co at 2.06–2.09 Å
Volume 282.5 Å³ per formula unit, formation energy -505 kJ/mol
Same arrangement of atoms: Sc2Ni21B6, Ni21B6Sb2, Mn2Ni21B6, Ni21Al2B6

---

### LiCoH2BP2O11
Space group P1 (No. 1), 108 atoms in the conventional cell
Cell: a = 9.425 Å, b = 9.518 Å, c = 19.055 Å, α = 89.79 °, β = 89.83 °, γ = 61.01 °
Li: neighbours 3 to 4 O at 1.80–2.23 Å
Co: neighbours 4 to 5 O at 1.75–2.40 Å
B: neighbours 4 O at 1.43–1.49 Å
P: neighbours 4 O at 1.48–1.58 Å
H: neighbours 1 O at 0.96–1.01 Å
O: neighbours 0 to 1 H at 0.96–1.01 Å, 0 to 1 P at 1.48–1.58 Å, 0 to 1 Li at 1.80–2.23 Å, 0 to 1 Co at 1.75–2.40 Å, 0 to 1 O at 1.20 Å, 0 to 1 B at 1.43–1.49 Å
Volume 249.2 Å³ per formula unit, formation energy -3166 kJ/mol